## Crystal structures (computed, ±0.05 eV per atom)

### TmIn3
Space group Pm-3m (No. 221), 4 atoms in the conventional cell
Cell: a = 4.533 Å
Tm ×1 at 0.5000 0.5000 0.5000
In ×3 at 0.0000 0.5000 0.0000
Volume 93.1 Å³ per formula unit, formation energy −2.00 eV per formula unit

---

### MgCu2O4
Space group P1 (No. 1), 56 atoms in the conventional cell
Cell: a = 5.735 Å, b = 5.782 Å, c = 19.247 Å, α = 93.20 °, β = 93.79 °, γ = 117.75 °
Mg ×1 at 0.6886 0.2757 0.9785
Mg ×1 at 0.6296 0.7104 0.8752
Mg ×1 at 0.9296 0.8174 0.7191
Mg ×1 at 0.8780 0.2610 0.6247
Mg ×1 at 0.1346 0.7944 0.3738
Mg ×1 at 0.4979 0.0176 0.5012
Mg ×1 at 0.3661 0.2461 0.1249
Mg ×1 at 0.7552 0.5270 0.2524
Cu ×1 at 0.1294 0.2126 0.8722
Cu ×1 at 0.2516 0.4785 0.7486
Cu ×1 at 0.1265 0.7153 0.8764
Cu ×1 at 0.1722 0.3471 0.4617
Cu ×1 at 0.3745 0.7551 0.6254
Cu ×1 at 0.5773 0.1445 0.7803
Cu ×1 at 0.4381 0.8249 0.2229
Cu ×1 at 0.3740 0.2586 0.6229
Cu ×1 at 0.6300 0.2861 0.3793
Cu ×1 at 0.8263 0.7008 0.5331
Cu ×1 at 0.6377 0.7900 0.3753
Cu ×1 at 0.8633 0.2394 0.1251
Cu ×1 at 0.8646 0.7452 0.1239
Cu ×1 at 0.0275 0.2247 0.2698
Cu ×1 at 0.9900 0.9776 0.9971
Cu ×1 at 0.3046 0.6617 0.0254
O ×1 at 0.8677 0.6316 0.9401
O ×1 at 0.9533 0.8502 0.8217
O ×1 at 0.8353 0.0862 0.9222
O ×1 at 0.3022 0.1109 0.9444
O ×1 at 0.9480 0.3168 0.8028
O ×1 at 0.1097 0.1617 0.6841
O ×1 at 0.4205 0.3473 0.8180
O ×1 at 0.1931 0.4091 0.5654
O ×1 at 0.0892 0.6125 0.6810
O ×1 at 0.2960 0.5651 0.9274
O ×1 at 0.5414 0.6074 0.6874
O ×1 at 0.3852 0.7988 0.8133
O ×1 at 0.3678 0.6869 0.4353
O ×1 at 0.1973 0.9049 0.5658
O ×1 at 0.6702 0.8927 0.5747
O ×1 at 0.4465 0.9404 0.3163
O ×1 at 0.3327 0.1476 0.4288
O ×1 at 0.5509 0.1073 0.6801
O ×1 at 0.7916 0.1217 0.4351
O ×1 at 0.6446 0.3595 0.5648
O ×1 at 0.4793 0.4492 0.3223
O ×1 at 0.6131 0.1630 0.1898
O ×1 at 0.9226 0.4171 0.3302
O ×1 at 0.7084 0.4120 0.0782
O ×1 at 0.5749 0.6229 0.1735
O ×1 at 0.8310 0.6460 0.4365
O ×1 at 0.1127 0.5323 0.2213
O ×1 at 0.9033 0.8966 0.3106
O ×1 at 0.6496 0.9271 0.0331
O ×1 at 0.1558 0.8700 0.0732
O ×1 at 0.0286 0.0744 0.1747
O ×1 at 0.1107 0.3189 0.0587
Volume 70.1 Å³ per formula unit, formation energy −8.08 eV per formula unit

---

### PbBi2Zr12Si2P16O72
Space group P1 (No. 1), 105 atoms in the conventional cell
Cell: a = 8.724 Å, b = 9.223 Å, c = 21.475 Å, α = 87.51 °, β = 89.90 °, γ = 61.91 °
Zr: neighbours 6 O at 1.95–2.25 Å
Si: neighbours 4 O at 1.59–1.68 Å
Bi: neighbours 6 O at 2.15–2.85 Å
P: neighbours 4 O at 1.51–1.59 Å
Pb: neighbours 6 O at 2.54–2.65 Å
O: neighbours 0 to 1 P at 1.51–1.59 Å, 1 Zr at 1.95–2.25 Å, 0 to 1 Bi at 2.15–2.85 Å, 0 to 1 Si at 1.59–1.68 Å, 0 to 1 Pb at 2.54–2.65 Å
Volume 1522.6 Å³ per formula unit, formation energy −310.31 eV per formula unit

---

### Tl2MgGd2W4O16
Space group C2 (No. 5), 50 atoms in the conventional cell
Cell: a = 10.656 Å, b = 10.743 Å, c = 7.360 Å, β = 128.77 °
Gd ×2 at 0.5000 0.7420 0.5000
Gd ×2 at 0.5000 0.2759 0.0000
Mg ×2 at 0.5000 0.8488 0.0000
Tl ×2 at 0.5000 0.3011 0.5000
Tl ×2 at 0.5000 0.6034 0.0000
W ×4 at 0.3016 0.9983 0.5417
W ×4 at 0.6969 0.0234 0.9561
O ×4 at 0.3186 0.0647 0.3186
O ×4 at 0.7023 0.9373 0.2015
O ×4 at 0.7675 0.8486 0.6103
O ×4 at 0.2350 0.1688 0.8876
O ×4 at 0.5257 0.8908 0.7500
O ×4 at 0.4712 0.1106 0.7756
O ×4 at 0.1281 0.0902 0.4420
O ×4 at 0.8809 0.9312 0.0596
Volume 328.4 Å³ per formula unit, formation energy −60.37 eV per formula unit